# Crystal structures of MgCr4S8 (computed, from a machine-learned potential, ±2 kcal/mol)

1) I-4m2, 288.3 Å³ per formula unit, relative energy 74.6 kcal/mol; a = 6.451 Å, c = 13.854 Å
   Mg (0.500, 0.000, 0.750): 4 S at 2.45 Å
   Cr (0.762, 0.500, 0.061): 5 S at 2.21–2.35 Å
   S (0.000, 0.257, 0.114): 2 Cr at 2.31 Å, 1 Mg at 2.45 Å
   S (0.500, 0.261, 0.099): 3 Cr at 2.21–2.35 Å
2) R3m, 235.1 Å³ per formula unit, relative energy 0.0 kcal/mol; a = 6.749 Å, c = 17.881 Å
   Mg (0.333, 0.667, 0.170): 6 S at 2.53 Å
   Cr (0.157, 0.843, 0.333): 6 S at 2.35–2.40 Å
   Cr (0.000, 0.000, 0.002): 6 S at 2.36–2.38 Å
   S (0.501, 0.499, 0.260): 3 Cr at 2.36–2.40 Å, 1 Mg at 2.53 Å
   S (0.167, 0.334, 0.078): 3 Cr at 2.36–2.38 Å, 1 Mg at 2.55 Å
   S (0.000, 0.000, 0.251): 3 Cr at 2.35 Å
   S (0.667, 0.333, 0.066): 3 Cr at 2.38 Å
3) C2, 250.8 Å³ per formula unit, relative energy 68.2 kcal/mol; a = 9.650 Å, b = 7.695 Å, c = 7.896 Å, β = 121.2 °
   Mg (0.500, 0.190, 0.500): 4 S at 2.48 Å
   Cr (0.150, 0.499, 0.926): 7 S at 2.38–2.87 Å
   Cr (0.849, 0.222, 0.860): 5 S at 2.20–2.36 Å, 1 Cr at 2.58 Å
   S (0.105, 0.801, 0.840): 3 Cr at 2.36–2.61 Å, 1 Mg at 2.48 Å
   S (0.860, 0.503, 0.780): 3 Cr at 2.27–2.41 Å
   S (0.068, 0.203, 0.823): 4 Cr at 2.20–2.87 Å
   S (0.729, 0.985, 0.687): 2 Cr at 2.21–2.38 Å, 1 Mg at 2.49 Å

---

# Mixtures of solids and their lowest-energy products at 0 K

Cr2S3 + ZnS → ZnCr2S4   -7 ± 4 kcal/mol
WTe2 + ZnTe: no products of lower energy found
TiI4 + RhI3: no products of lower energy found